## Ternary oxides from PbO2 and oxides of the alkaline earth metals (calculated, ±0.12 eV)

element,reaction,reaction energy per formula unit formed (eV),change in volume (%)
Ca,2 CaO + PbO2 → Ca2PbO4,-0.88,0.4
Sr,2 SrO + PbO2 → Sr2PbO4,-1.19,-0.3
Ba,2 BaO + PbO2 → Ba2PbO4,-1.73,-1.8